Crystal structure (computed, machine-learned potential, ±3 kJ/mol per atom)

### BaNd2FeS5
Space group I4/mcm (No. 140), 36 atoms in the conventional cell
Cell: a = 7.763 Å, c = 13.536 Å
Ba ×4 at 0.0000 0.0000 0.2500
Nd ×8 at 0.1611 0.3389 0.0000
Fe ×4 at 0.0000 0.5000 0.2500
S ×16 at 0.8496 0.3496 0.1338
S ×4 at 0.5000 0.5000 0.0000
Volume 203.9 Å³ per formula unit, formation energy -1762 kJ/mol